# Crystal structures (computed, machine-learned potential, ±0.03 eV/atom)

### Co2LaSmO5
Space group P1 (No. 1), 144 atoms in the conventional cell
Cell: a = 10.810 Å, b = 11.362 Å, c = 17.306 Å, α = 109.16 °, β = 107.62 °, γ = 90.02 °
La: neighbours 8 to 9 O at 2.32–3.41 Å
Sm: neighbours 8 O at 2.25–3.26 Å
Co: neighbours 4 to 6 O at 1.92–2.26 Å
O: neighbours 2 Co at 1.92–2.26 Å, 0 to 4 Sm at 2.25–3.26 Å, 0 to 4 La at 2.32–3.41 Å
Volume 118.9 Å³ per formula unit, formation energy -2.564 eV/atom

---

### Sr4Co5LaO15
Space group C2/m (No. 12), 50 atoms in the conventional cell
Cell: a = 16.090 Å, b = 5.388 Å, c = 6.587 Å, β = 105.53 °
Sr ×4 at 0.5992 0.5000 0.4017; neighbours 12 O at 2.68–2.72 Å
Sr ×4 at 0.7002 0.0000 0.8006; neighbours 12 O at 2.67–2.74 Å
La ×2 at 0.5000 0.0000 0.0000; neighbours 12 O at 2.63–2.69 Å
Co ×4 at 0.8985 0.0000 0.0991; neighbours 6 O at 1.86–1.91 Å
Co ×2 at 0.0000 0.5000 0.5000; neighbours 6 O at 1.87–1.92 Å
Co ×4 at 0.7014 0.0000 0.3035; neighbours 6 O at 1.89–1.93 Å
O ×8 at 0.9507 0.7469 0.2932; neighbours 2 Co at 1.90 Å, 1 La at 2.64 Å, 3 Sr at 2.68–2.72 Å
O ×8 at 0.6467 0.2460 0.1009; neighbours 2 Co at 1.90–1.92 Å, 1 La at 2.63 Å, 3 Sr at 2.68–2.74 Å
O ×4 at 0.7500 0.7500 0.5000; neighbours 2 Co at 1.89 Å, 4 Sr at 2.69 Å
O ×4 at 0.8000 0.0000 0.1955; neighbours 2 Co at 1.86–1.90 Å, 4 Sr at 2.67–2.71 Å
O ×4 at 0.9023 0.5000 0.6017; neighbours 2 Co at 1.87–1.93 Å, 1 La at 2.67 Å, 3 Sr at 2.69–2.72 Å
O ×2 at 0.0000 0.0000 0.0000; neighbours 2 Co at 1.91 Å, 2 La at 2.69 Å, 2 Sr at 2.70 Å
Volume 275.1 Å³ per formula unit, formation energy -2.041 eV/atom

---

### SrCo3La2O9
Space group P3c1 (No. 158), 30 atoms in the conventional cell
Cell: a = 5.415 Å, c = 13.093 Å
Sr ×2 at 0.0000 0.0000 0.5829; neighbours 12 O at 2.52–2.90 Å
La ×2 at 0.3333 0.6667 0.9174; neighbours 12 O at 2.42–2.99 Å
La ×2 at 0.6667 0.3333 0.7500; neighbours 12 O at 2.48–2.94 Å
Co ×2 at 0.0000 0.0000 0.3345; neighbours 6 O at 1.88–1.92 Å
Co ×2 at 0.3333 0.6667 0.1646; neighbours 6 O at 1.94–1.98 Å
Co ×2 at 0.6667 0.3333 0.5006; neighbours 6 O at 1.87–1.93 Å
O ×6 at 0.5392 0.5314 0.5815; neighbours 2 Co at 1.87–1.94 Å, 2 Sr at 2.52–2.90 Å, 2 La at 2.69 Å
O ×6 at 0.8822 0.2224 0.9136; neighbours 2 Co at 1.92 Å, 3 La at 2.42–2.99 Å, 1 Sr at 2.75 Å
O ×6 at 0.1226 0.7917 0.7549; neighbours 2 Co at 1.88–1.98 Å, 3 La at 2.48–2.94 Å, 1 Sr at 2.74 Å
Volume 166.3 Å³ per formula unit, formation energy -2.344 eV/atom

---

### Sr3Co2LaO8
Space group Amm2 (No. 38), 28 atoms in the conventional cell
Cell: a = 5.335 Å, b = 5.337 Å, c = 12.352 Å
Sr ×2; neighbours 9 O at 2.47–2.68 Å
Sr ×2; neighbours 9 O at 2.48–2.68 Å
Sr ×2; neighbours 9 O at 2.46–2.68 Å
La ×2; neighbours 9 O at 2.41–2.68 Å
Co ×2; neighbours 6 O at 1.89–2.00 Å
Co ×2; neighbours 6 O at 1.89–2.00 Å
O ×2; neighbours 1 Co at 1.91 Å, 5 Sr at 2.47–2.68 Å
O ×2; neighbours 1 Co at 2.00 Å, 1 La at 2.41 Å, 4 Sr at 2.68 Å
O ×2; neighbours 1 Co at 1.98 Å, 3 Sr at 2.46–2.67 Å, 2 La at 2.68 Å
O ×2; neighbours 1 Co at 2.00 Å, 3 Sr at 2.48–2.68 Å, 2 La at 2.68 Å
O ×8; neighbours 2 Co at 1.89 Å, 1 La at 2.52 Å, 3 Sr at 2.58–2.60 Å
Volume 175.8 Å³ per formula unit, formation energy -2.524 eV/atom

### SrCo3La2O9
Space group P-3 (No. 147), 30 atoms in the conventional cell
Cell: a = 5.436 Å, c = 13.125 Å
Sr ×2; neighbours 12 O at 2.51–2.92 Å
La ×2; neighbours 12 O at 2.47–2.97 Å
La ×2; neighbours 12 O at 2.47–2.97 Å
Co ×1; neighbours 6 O at 1.89 Å
Co ×1; neighbours 6 O at 1.97 Å
Co ×2; neighbours 6 O at 1.88–1.89 Å
Co ×2; neighbours 6 O at 1.95–1.99 Å
O ×6; neighbours 2 Co at 1.88–1.95 Å, 2 Sr at 2.51–2.92 Å, 2 La at 2.68 Å
O ×6; neighbours 2 Co at 1.89–1.97 Å, 3 La at 2.47–2.97 Å, 1 Sr at 2.76 Å
O ×6; neighbours 2 Co at 1.89–1.99 Å, 3 La at 2.47–2.97 Å, 1 Sr at 2.74 Å
Volume 167.9 Å³ per formula unit, formation energy -2.343 eV/atom
Same arrangement of atoms: BaCo3La2O9

### SrCo3La2O9
Space group P3 (No. 143), 15 atoms in the conventional cell
Cell: a = 5.389 Å, c = 6.588 Å
Sr ×1; neighbours 12 O at 2.64–2.75 Å
La ×1; neighbours 12 O at 2.55–2.84 Å
La ×1; neighbours 12 O at 2.49–2.90 Å
Co ×1; neighbours 6 O at 1.87–1.91 Å
Co ×1; neighbours 6 O at 1.86–1.92 Å
Co ×1; neighbours 6 O at 1.93–1.97 Å
O ×3; neighbours 2 Co at 1.86–1.93 Å, 2 Sr at 2.64–2.75 Å, 2 La at 2.68 Å
O ×3; neighbours 2 Co at 1.87–1.97 Å, 3 La at 2.55–2.84 Å, 1 Sr at 2.75 Å
O ×3; neighbours 2 Co at 1.91 Å, 3 La at 2.49–2.90 Å, 1 Sr at 2.75 Å
Volume 165.7 Å³ per formula unit, formation energy -2.336 eV/atom

### SrCo3La2O9
Space group P1 (No. 1), 15 atoms in the conventional cell
Cell: a = 5.375 Å, b = 5.375 Å, c = 6.593 Å, α = 88.70 °, β = 88.62 °, γ = 60.67 °
Sr ×1; neighbours 12 O at 2.59–2.83 Å
La ×1; neighbours 12 O at 2.47–2.94 Å
La ×1; neighbours 12 O at 2.50–2.87 Å
Co ×1; neighbours 6 O at 1.85–2.01 Å
Co ×1; neighbours 6 O at 1.86–1.93 Å
Co ×1; neighbours 6 O at 1.87–1.92 Å
O ×1; neighbours 2 Co at 1.86–1.98 Å, 2 Sr at 2.63–2.74 Å, 2 La at 2.64–2.71 Å
O ×1; neighbours 2 Co at 1.92–1.93 Å, 3 La at 2.47–2.90 Å, 1 Sr at 2.75 Å
O ×1; neighbours 2 Co at 1.87–2.01 Å, 3 La at 2.50–2.87 Å, 1 Sr at 2.75 Å
O ×1; neighbours 2 Co at 1.88–1.90 Å, 3 La at 2.58–2.85 Å, 1 Sr at 2.83 Å
O ×1; neighbours 2 Co at 1.85 Å, 2 Sr at 2.66–2.77 Å, 2 La at 2.67–2.79 Å
O ×1; neighbours 2 Co at 1.90 Å, 3 La at 2.49–2.94 Å, 1 Sr at 2.79 Å
O ×1; neighbours 2 Co at 1.87–2.01 Å, 3 La at 2.54–2.83 Å, 1 Sr at 2.69 Å
O ×1; neighbours 2 Co at 1.86–1.99 Å, 2 Sr at 2.59–2.79 Å, 2 La at 2.66–2.68 Å
O ×1; neighbours 2 Co at 1.92 Å, 3 La at 2.48–2.90 Å, 1 Sr at 2.70 Å
Volume 166.0 Å³ per formula unit, formation energy -2.336 eV/atom

### Sr2CoLaO6
Space group Fm-3m (No. 225), 40 atoms in the conventional cell
Cell: a = 8.230 Å
Sr ×8; neighbours 12 O at 2.92 Å
La ×4; neighbours 6 O at 2.27 Å
Co ×4; neighbours 6 O at 1.84 Å
O ×24; neighbours 1 Co at 1.84 Å, 1 La at 2.27 Å, 4 Sr at 2.92 Å
Volume 139.3 Å³ per formula unit, formation energy -2.358 eV/atom
Same arrangement of atoms: K2HgGaCl6, Rb2TlGaCl6, Cs2TlInBr6, Rb2NaMoI6

### SrCoLaTaO6
Space group P1 (No. 1), 60 atoms in the conventional cell
Cell: a = 5.625 Å, b = 5.631 Å, c = 27.502 Å, α = 89.93 °, β = 89.88 °, γ = 60.51 °
Sr ×1; neighbours 12 O at 2.51–3.34 Å
Sr ×1; neighbours 12 O at 2.49–3.19 Å
Sr ×1; neighbours 12 O at 2.46–3.22 Å
Sr ×1; neighbours 12 O at 2.49–3.19 Å
Sr ×1; neighbours 12 O at 2.46–3.22 Å
Sr ×1; neighbours 12 O at 2.45–3.23 Å
La ×1; neighbours 12 O at 2.39–3.28 Å
La ×1; neighbours 12 O at 2.39–3.29 Å
La ×1; neighbours 12 O at 2.42–3.41 Å
La ×1; neighbours 12 O at 2.39–3.29 Å
La ×1; neighbours 12 O at 2.38–3.30 Å
La ×1; neighbours 12 O at 2.35–3.32 Å
Ta ×1; neighbours 6 O at 1.92–2.05 Å
Ta ×1; neighbours 6 O at 1.91–2.08 Å
Ta ×1; neighbours 6 O at 1.95–2.00 Å
Ta ×1; neighbours 6 O at 1.95–2.01 Å
Ta ×1; neighbours 6 O at 1.96–2.00 Å
Ta ×1; neighbours 6 O at 1.97–1.99 Å
Co ×1; neighbours 6 O at 2.03–2.13 Å
Co ×1; neighbours 6 O at 2.07–2.11 Å
Co ×1; neighbours 6 O at 2.07–2.11 Å
Co ×1; neighbours 6 O at 2.07–2.11 Å
Co ×1; neighbours 6 O at 2.06–2.12 Å
Co ×1; neighbours 6 O at 2.02–2.17 Å
O ×1; neighbours 1 Ta at 1.91 Å, 1 Co at 2.09 Å, 3 Sr at 2.51–3.22 Å, 1 La at 2.88 Å
O ×1; neighbours 2 Ta at 2.00–2.08 Å, 4 Sr at 2.63–3.13 Å
O ×1; neighbours 1 Ta at 1.92 Å, 1 Co at 2.08 Å, 3 Sr at 2.57–3.09 Å, 1 La at 2.65 Å
O ×1; neighbours 2 Ta at 2.05 Å, 4 Sr at 2.60–3.34 Å
O ×1; neighbours 1 Ta at 1.91 Å, 1 Co at 2.13 Å, 3 Sr at 2.59–3.13 Å, 1 La at 3.00 Å
O ×1; neighbours 2 Ta at 2.04 Å, 4 Sr at 2.49–3.23 Å
O ×1; neighbours 1 Ta at 1.93 Å, 1 Co at 2.09 Å, 3 Sr at 2.49–3.19 Å, 1 La at 2.84 Å
O ×1; neighbours 1 Ta at 1.98 Å, 1 Co at 2.08 Å, 2 La at 2.49–3.15 Å, 2 Sr at 2.56–3.06 Å
O ×1; neighbours 1 Ta at 1.92 Å, 1 Co at 2.07 Å, 3 Sr at 2.62–3.03 Å, 1 La at 3.06 Å
O ×1; neighbours 1 Ta at 1.98 Å, 1 Co at 2.09 Å, 2 La at 2.51–3.13 Å, 2 Sr at 2.63–2.96 Å
O ×1; neighbours 1 Ta at 1.95 Å, 1 Co at 2.07 Å, 1 La at 2.51 Å, 3 Sr at 2.61–3.18 Å
O ×1; neighbours 1 Ta at 2.00 Å, 1 Co at 2.11 Å, 2 La at 2.39–3.28 Å, 2 Sr at 2.81–2.84 Å
O ×1; neighbours 1 Ta at 1.95 Å, 1 Co at 2.09 Å, 2 Sr at 2.46–3.22 Å, 2 La at 2.83–2.87 Å
O ×1; neighbours 1 Ta at 1.98 Å, 1 Co at 2.08 Å, 2 La at 2.48–3.16 Å, 2 Sr at 2.58–3.09 Å
O ×1; neighbours 1 Ta at 1.98 Å, 1 Co at 2.07 Å, 2 La at 2.50–3.16 Å, 2 Sr at 2.57–3.08 Å
O ×1; neighbours 1 Ta at 1.97 Å, 1 Co at 2.07 Å, 2 La at 2.50–3.14 Å, 2 Sr at 2.62–3.05 Å
O ×1; neighbours 1 Ta at 1.97 Å, 1 Co at 2.08 Å, 2 La at 2.51–3.14 Å, 2 Sr at 2.59–3.06 Å
O ×1; neighbours 1 Ta at 1.96 Å, 1 Co at 2.09 Å, 2 Sr at 2.46–3.22 Å, 2 La at 2.83 Å
O ×1; neighbours 1 Ta at 2.00 Å, 1 Co at 2.11 Å, 2 La at 2.39–3.29 Å, 2 Sr at 2.86 Å
O ×1; neighbours 1 Ta at 1.99 Å, 1 Co at 2.07 Å, 2 La at 2.49–3.14 Å, 2 Sr at 2.59–3.01 Å
O ×1; neighbours 1 Ta at 1.98 Å, 1 Co at 2.08 Å, 2 La at 2.49–3.12 Å, 2 Sr at 2.57–3.09 Å
O ×1; neighbours 1 Ta at 1.98 Å, 1 Co at 2.09 Å, 2 La at 2.50–3.14 Å, 2 Sr at 2.59–3.01 Å
O ×1; neighbours 1 Ta at 1.97 Å, 1 Co at 2.07 Å, 2 La at 2.51–3.11 Å, 2 Sr at 2.60–3.05 Å
O ×1; neighbours 1 Ta at 2.01 Å, 1 Co at 2.11 Å, 2 La at 2.39–3.29 Å, 2 Sr at 2.83 Å
O ×1; neighbours 1 Ta at 1.97 Å, 1 Co at 2.08 Å, 3 La at 2.47–3.41 Å, 1 Sr at 2.57 Å
O ×1; neighbours 1 Ta at 1.95 Å, 1 Co at 2.11 Å, 2 Sr at 2.45–3.22 Å, 2 La at 2.82–2.90 Å
O ×1; neighbours 1 Ta at 1.98 Å, 1 Co at 2.06 Å, 2 La at 2.47–3.24 Å, 2 Sr at 2.57–3.08 Å
O ×1; neighbours 1 Ta at 1.97 Å, 1 Co at 2.06 Å, 3 La at 2.47–3.18 Å, 1 Sr at 3.23 Å
O ×1; neighbours 1 Ta at 1.97 Å, 1 Co at 2.09 Å, 2 La at 2.52–3.13 Å, 2 Sr at 2.62–3.04 Å
O ×1; neighbours 1 Ta at 1.97 Å, 1 Co at 2.12 Å, 3 La at 2.38–3.30 Å, 1 Sr at 2.80 Å
O ×1; neighbours 1 Ta at 1.98 Å, 1 Co at 2.12 Å, 4 La at 2.43–3.32 Å
O ×1; neighbours 2 Co at 2.02–2.09 Å, 3 La at 2.37–3.26 Å, 1 Sr at 2.75 Å
O ×1; neighbours 1 Ta at 1.99 Å, 1 Co at 2.17 Å, 4 La at 2.53–3.21 Å
O ×1; neighbours 2 Co at 2.03–2.06 Å, 3 La at 2.36–3.27 Å, 1 Sr at 2.58 Å
O ×1; neighbours 1 Ta at 1.97 Å, 1 Co at 2.09 Å, 4 La at 2.48–3.17 Å
O ×1; neighbours 2 Co at 2.04–2.06 Å, 3 La at 2.35–3.32 Å, 1 Sr at 2.69 Å
Volume 126.4 Å³ per formula unit, formation energy -3.059 eV/atom